Relaxed crystal structures (calculated, ±5 kJ/mol per atom)

GdOsB4
Space group Pbam (No. 55), 24 atoms in the conventional cell
Cell: a = 5.975 Å, b = 11.566 Å, c = 3.570 Å
Gd ×4 at 0.6279 0.3500 0.5000; neighbours 14 B at 2.65–2.78 Å, 4 Os at 2.98–3.13 Å, 5 Gd at 3.57–3.79 Å
B ×4 at 0.7874 0.1854 0.0000; neighbours 3 B at 1.82–1.87 Å, 2 Os at 2.26 Å, 4 Gd at 2.74–2.78 Å
B ×4 at 0.8625 0.0305 0.0000; neighbours 3 B at 1.74–1.85 Å, 2 Os at 2.34 Å, 4 Gd at 2.75 Å
B ×4 at 0.8880 0.4537 0.0000; neighbours 3 B at 1.71–1.75 Å, 4 Os at 2.40 Å, 2 Gd at 2.65 Å
B ×4 at 0.9749 0.3093 0.0000; neighbours 3 B at 1.75–1.87 Å, 2 Os at 2.33 Å, 4 Gd at 2.72–2.78 Å
Os ×4 at 0.6399 0.0927 0.5000; neighbours 10 B at 2.26–2.41 Å, 3 Os at 2.72–3.57 Å, 4 Gd at 2.98–3.13 Å
Volume 61.7 Å³ per formula unit, formation energy -335 kJ/mol

---

CsTaWO6
Space group C2 (No. 5), 36 atoms in the conventional cell
Cell: a = 12.591 Å, b = 7.416 Å, c = 7.301 Å, β = 125.21 °
Cs ×4 at 0.1312 0.9886 0.8856; neighbours 18 O at 3.13–3.92 Å
Ta ×2 at 0.5000 0.9850 0.0000; neighbours 6 O at 1.90–2.08 Å
Ta ×2 at 0.5000 0.0266 0.5000; neighbours 6 O at 1.91–2.07 Å
W ×4 at 0.7581 0.2264 0.4930; neighbours 6 O at 1.78–2.17 Å
O ×4 at 0.1850 0.0002 0.4371; neighbours 2 W at 1.78–2.17 Å, 3 Cs at 3.25–3.71 Å
O ×4 at 0.5648 0.0091 0.8148; neighbours 2 Ta at 1.95 Å, 3 Cs at 3.13–3.92 Å
O ×4 at 0.3699 0.1974 0.4388; neighbours 1 Ta at 1.91 Å, 1 W at 1.95 Å, 3 Cs at 3.20–3.71 Å
O ×4 at 0.3714 0.8132 0.8038; neighbours 1 Ta at 1.90 Å, 1 W at 1.97 Å, 3 Cs at 3.32–3.82 Å
O ×4 at 0.3710 0.1901 0.8049; neighbours 1 W at 1.84 Å, 1 Ta at 2.08 Å, 3 Cs at 3.18–3.71 Å
O ×4 at 0.3740 0.8197 0.4420; neighbours 1 W at 1.84 Å, 1 Ta at 2.07 Å, 3 Cs at 3.40–3.86 Å
Volume 139.3 Å³ per formula unit, formation energy -2328 kJ/mol

---

TaVN2
Space group P4/mmm (No. 123), 4 atoms in the conventional cell
Cell: a = 3.038 Å, c = 4.255 Å
Ta ×1 at 0.0000 0.0000 0.0000; neighbours 6 N at 2.13–2.15 Å
V ×1 at 0.5000 0.5000 0.5000; neighbours 6 N at 2.13–2.15 Å
N ×1 at 0.0000 0.0000 0.5000; neighbours 2 Ta at 2.13 Å, 4 V at 2.15 Å
N ×1 at 0.5000 0.5000 0.0000; neighbours 2 V at 2.13 Å, 4 Ta at 2.15 Å
Volume 39.3 Å³ per formula unit, formation energy -406 kJ/mol
Same arrangement of atoms: U2AsSe, LiDyS2, CaGdS2, KNaH2

---

YNiB4
Space group I4/mmm (No. 139), 48 atoms in the conventional cell
Cell: a = 7.502 Å, c = 8.500 Å
Y ×4 at 0.5000 0.5000 0.2970; neighbours 16 B at 2.76–2.86 Å, 4 Ni at 3.05 Å, 5 Y at 3.45–3.77 Å
Y ×4 at 0.5000 0.0000 0.7500; neighbours 16 B at 2.78–2.84 Å, 4 Ni at 2.95 Å, 6 Y at 3.77–4.25 Å
Ni ×8 at 0.5000 0.2722 0.0000; neighbours 6 B at 2.07–2.18 Å, 2 Ni at 2.42 Å, 4 Y at 2.95–3.05 Å
B ×16 at 0.6114 0.7758 0.5000; neighbours 4 B at 1.67–1.74 Å, 1 Ni at 2.07 Å, 4 Y at 2.82–2.84 Å
B ×16 at 0.7665 0.7665 0.3473; neighbours 3 B at 1.69–1.74 Å, 2 Ni at 2.18 Å, 4 Y at 2.76–2.86 Å
Volume 59.8 Å³ per formula unit, formation energy -351 kJ/mol
Same arrangement of atoms: GdNiB4, SmNiB4, ErNiB4, UNiB4

---

ZrBr2
Space group P-1 (No. 2), 18 atoms in the conventional cell
Cell: a = 8.295 Å, b = 8.404 Å, c = 8.462 Å, α = 107.44 °, β = 107.63 °, γ = 107.06 °
Zr ×2 at 0.7359 0.9704 0.9117; neighbours 5 Br at 2.67–3.20 Å
Zr ×2 at 0.9661 0.8953 0.6945; neighbours 5 Br at 2.62–2.94 Å
Zr ×2 at 0.8976 0.6927 0.9647; neighbours 5 Br at 2.61–2.96 Å
Br ×2 at 0.5444 0.6240 0.8503; neighbours 2 Zr at 2.61–2.67 Å
Br ×2 at 0.6207 0.8525 0.5495; neighbours 2 Zr at 2.62–2.67 Å
Br ×2 at 0.8494 0.5383 0.6193; neighbours 2 Zr at 2.66 Å
Br ×2 at 0.7633 0.3067 0.9181; neighbours 3 Zr at 2.68–2.96 Å
Br ×2 at 0.9200 0.7681 0.3138; neighbours 3 Zr at 2.74–2.94 Å
Br ×2 at 0.3141 0.9238 0.7774; neighbours 3 Zr at 2.67–3.20 Å
Volume 81.0 Å³ per formula unit, formation energy -412 kJ/mol

---

MgSm2Cu2
Space group P4/mbm (No. 127), 10 atoms in the conventional cell
Cell: a = 7.714 Å, c = 3.752 Å
Sm ×4 at 0.6734 0.1734 0.5000; neighbours 6 Cu at 2.93–2.97 Å, 4 Mg at 3.41 Å, 7 Sm at 3.75–4.03 Å
Mg ×2 at 0.0000 0.0000 0.0000; neighbours 4 Cu at 3.07 Å, 8 Sm at 3.41 Å
Cu ×4 at 0.1203 0.6203 0.0000; neighbours 1 Cu at 2.62 Å, 6 Sm at 2.93–2.97 Å, 2 Mg at 3.07 Å
Volume 111.6 Å³ per formula unit, formation energy -99 kJ/mol
Same arrangement of atoms: Sm2Pd2Pb, Pr2Au2Cd, MgY2Cu2, Y2Ni2In

---

Li9Co5Mn2O16
Space group Cm (No. 8), 64 atoms in the conventional cell
Cell: a = 20.151 Å, b = 2.812 Å, c = 9.523 Å, β = 107.62 °
Li ×2 at 0.0738 0.0000 0.3080; neighbours 6 O at 1.89–2.33 Å
Li ×2 at 0.0667 0.5000 0.8177; neighbours 6 O at 1.93–2.17 Å
Li ×2 at 0.1856 0.5000 0.4237; neighbours 6 O at 1.89–2.22 Å
Li ×2 at 0.1831 0.0000 0.9530; neighbours 6 O at 2.01–2.25 Å
Li ×2 at 0.3068 0.0000 0.5650; neighbours 6 O at 1.98–2.20 Å
Li ×2 at 0.3079 0.5000 0.0515; neighbours 6 O at 1.94–2.20 Å
Li ×2 at 0.4388 0.5000 0.6925; neighbours 6 O at 2.04–2.13 Å
Li ×2 at 0.4385 0.0000 0.1812; neighbours 6 O at 1.95–2.13 Å
Li ×2 at 0.1297 0.5000 0.1357; neighbours 6 O at 1.96–2.14 Å
Mn ×2 at 0.0043 0.0000 0.9996; neighbours 6 O at 1.76–2.03 Å, 2 Mn at 2.81 Å
Mn ×2 at 0.3752 0.5000 0.3749; neighbours 6 O at 1.87–1.92 Å, 2 Mn at 2.81 Å
Co ×2 at 0.0011 0.5000 0.4987; neighbours 6 O at 1.88–1.96 Å
Co ×2 at 0.1252 0.0000 0.6250; neighbours 6 O at 1.90–1.92 Å
Co ×2 at 0.2484 0.0000 0.2489; neighbours 6 O at 1.84–2.03 Å
Co ×2 at 0.2493 0.5000 0.7517; neighbours 6 O at 1.90–1.93 Å
Co ×2 at 0.3741 0.0000 0.8744; neighbours 6 O at 1.90–1.93 Å
O ×2 at 0.0270 0.5000 0.1384; neighbours 2 Mn at 1.89 Å, 4 Li at 1.95–2.13 Å
O ×2 at 0.0316 0.0000 0.6369; neighbours 3 Co at 1.90–1.92 Å, 3 Li at 2.09–2.17 Å
O ×2 at 0.1634 0.0000 0.2841; neighbours 1 Co at 1.84 Å, 5 Li at 1.89–1.96 Å
O ×2 at 0.1570 0.5000 0.7658; neighbours 3 Co at 1.90 Å, 3 Li at 2.02–2.21 Å
O ×2 at 0.2863 0.5000 0.3974; neighbours 1 Mn at 1.87 Å, 2 Co at 1.98 Å, 3 Li at 2.07–2.12 Å
O ×2 at 0.2827 0.0000 0.8919; neighbours 3 Co at 1.90–1.92 Å, 3 Li at 2.02–2.25 Å
O ×2 at 0.4070 0.0000 0.5175; neighbours 2 Mn at 1.92 Å, 1 Co at 1.96 Å, 3 Li at 2.13–2.20 Å
O ×2 at 0.4061 0.5000 0.0151; neighbours 2 Co at 1.92 Å, 1 Mn at 2.03 Å, 3 Li at 2.07–2.11 Å
O ×2 at 0.0921 0.5000 0.4838; neighbours 3 Co at 1.88–1.92 Å, 3 Li at 2.13 Å
O ×2 at 0.0850 0.0000 0.9638; neighbours 1 Mn at 1.76 Å, 5 Li at 1.93–2.14 Å
O ×2 at 0.2175 0.0000 0.6127; neighbours 3 Co at 1.90 Å, 3 Li at 1.98–2.22 Å
O ×2 at 0.2238 0.5000 0.1106; neighbours 2 Co at 1.89 Å, 4 Li at 1.94–2.04 Å
O ×2 at 0.3421 0.5000 0.7334; neighbours 3 Co at 1.92 Å, 3 Li at 2.09 Å
O ×2 at 0.3472 0.0000 0.2357; neighbours 2 Mn at 1.90 Å, 1 Co at 2.03 Å, 3 Li at 2.06–2.20 Å
O ×2 at 0.4664 0.0000 0.8548; neighbours 1 Co at 1.93 Å, 2 Mn at 1.96 Å, 3 Li at 2.04–2.15 Å
O ×2 at 0.4673 0.5000 0.3567; neighbours 1 Mn at 1.91 Å, 2 Co at 1.93 Å, 3 Li at 2.13–2.33 Å
Volume 257.2 Å³ per formula unit, formation energy -5817 kJ/mol

---

LiNdS2
Space group R-3m (No. 166), 12 atoms in the conventional cell
Cell: a = 4.009 Å, c = 18.350 Å
Li ×3 at 0.6667 0.3333 0.3333; neighbours 6 S at 2.75 Å
Nd ×3 at 0.3333 0.6667 0.1667; neighbours 6 S at 2.80 Å
S ×6 at 0.0000 0.0000 0.2523; neighbours 3 Li at 2.75 Å, 3 Nd at 2.80 Å
Volume 85.1 Å³ per formula unit, formation energy -797 kJ/mol
Same arrangement of atoms: Mn2TeSe, CdPbS2, NaDyO2, CaMnS2